# Relaxed crystal structures (calculated, ±0.03 eV/atom)

Li4NbTe3O12
Space group P1 (No. 1), 20 atoms in the conventional cell
Cell: a = 5.163 Å, b = 5.643 Å, c = 7.582 Å, α = 83.84 °, β = 89.91 °, γ = 89.85 °
Li ×1 at 0.0017 0.4435 0.7225; neighbours 6 O at 1.96–2.46 Å
Li ×1 at 0.5002 0.9233 0.2149; neighbours 6 O at 1.98–2.41 Å
Li ×1 at 0.9938 0.4096 0.2020; neighbours 6 O at 2.00–2.34 Å
Li ×1 at 0.5029 0.9073 0.7052; neighbours 6 O at 1.99–2.35 Å
Nb ×1 at 0.9962 0.9804 0.9940; neighbours 6 O at 1.81–2.20 Å
Te ×1 at 0.0029 0.9990 0.4993; neighbours 6 O at 1.88–1.99 Å
Te ×1 at 0.5049 0.4662 0.9969; neighbours 6 O at 1.89–2.44 Å
Te ×1 at 0.4974 0.4753 0.4936; neighbours 6 O at 1.99–2.34 Å
O ×1 at 0.7032 0.1832 0.5791; neighbours 2 Te at 1.99–2.01 Å, 2 Li at 2.02–2.46 Å
O ×1 at 0.8670 0.0330 0.2633; neighbours 1 Te at 1.91 Å, 2 Li at 2.04–2.23 Å, 1 Nb at 2.20 Å
O ×1 at 0.6817 0.8673 0.9389; neighbours 1 Nb at 1.81 Å, 2 Li at 1.99–2.34 Å, 1 Te at 2.44 Å
O ×1 at 0.8277 0.7180 0.5850; neighbours 2 Te at 1.88–2.34 Å, 2 Li at 1.99–2.23 Å
O ×1 at 0.1579 0.7071 0.0865; neighbours 1 Nb at 1.82 Å, 2 Li at 2.00–2.41 Å, 1 Te at 2.39 Å
O ×1 at 0.6226 0.5181 0.2444; neighbours 2 Te at 1.99–2.02 Å, 2 Li at 2.05–2.36 Å
O ×1 at 0.3784 0.5054 0.7481; neighbours 2 Te at 1.99–2.05 Å, 2 Li at 1.99–2.35 Å
O ×1 at 0.8352 0.3351 0.9496; neighbours 1 Te at 1.91 Å, 2 Li at 1.96–2.17 Å, 1 Nb at 2.16 Å
O ×1 at 0.1606 0.3194 0.4409; neighbours 2 Te at 1.99–2.01 Å, 2 Li at 2.02–2.46 Å
O ×1 at 0.3155 0.1881 0.0755; neighbours 1 Te at 1.89 Å, 2 Li at 1.98–2.34 Å, 1 Nb at 2.15 Å
O ×1 at 0.1332 0.0228 0.7440; neighbours 1 Te at 1.99 Å, 1 Nb at 2.01 Å, 2 Li at 2.05–2.46 Å
O ×1 at 0.3171 0.8554 0.4451; neighbours 2 Te at 1.88–2.33 Å, 2 Li at 1.98–2.24 Å
Volume 219.6 Å³ per formula unit, formation energy -1.758 eV/atom

---

LiNbTe3O12
Space group P1 (No. 1), 34 atoms in the conventional cell
Cell: a = 7.260 Å, b = 7.263 Å, c = 7.266 Å, α = 87.11 °, β = 87.34 °, γ = 87.24 °
Li ×1 at 0.7848 0.2791 0.2831; neighbours 6 O at 1.92–2.31 Å
Li ×1 at 0.2811 0.7902 0.7854; neighbours 6 O at 1.90–2.26 Å
Nb ×1 at 0.9938 0.9978 0.0014; neighbours 6 O at 1.92–2.00 Å
Nb ×1 at 0.4988 0.0006 0.4947; neighbours 6 O at 1.93–1.98 Å
Te ×1 at 0.0005 0.4979 0.9949; neighbours 6 O at 1.85–1.94 Å
Te ×1 at 0.9985 0.9943 0.5012; neighbours 6 O at 1.87–1.96 Å
Te ×1 at 0.4986 0.0005 0.9987; neighbours 6 O at 1.87–1.98 Å
Te ×1 at 0.9999 0.4992 0.4993; neighbours 6 O at 1.89–1.94 Å
Te ×1 at 0.5000 0.4961 0.9978; neighbours 6 O at 1.90–1.93 Å
Te ×1 at 0.4954 0.5003 0.4979; neighbours 6 O at 1.85–1.95 Å
O ×1 at 0.2506 0.4280 0.0569; neighbours 2 Te at 1.92 Å
O ×1 at 0.0561 0.9412 0.2545; neighbours 1 Te at 1.88 Å, 1 Nb at 1.93 Å
O ×1 at 0.0524 0.2505 0.4290; neighbours 2 Te at 1.92–1.96 Å, 1 Li at 2.25 Å
O ×1 at 0.4276 0.7434 0.0517; neighbours 2 Te at 1.90–1.98 Å, 1 Li at 2.25 Å
O ×1 at 0.4371 0.0586 0.2422; neighbours 1 Te at 1.87 Å, 1 Nb at 1.93 Å
O ×1 at 0.2461 0.5671 0.4355; neighbours 2 Te at 1.91 Å
O ×1 at 0.0604 0.4287 0.7461; neighbours 2 Te at 1.91–1.93 Å
O ×1 at 0.5607 0.4300 0.2465; neighbours 2 Te at 1.91–1.95 Å, 1 Li at 1.94 Å
O ×1 at 0.2420 0.9356 0.5641; neighbours 1 Te at 1.87 Å, 1 Li at 1.90 Å, 1 Nb at 1.98 Å
O ×1 at 0.7415 0.9412 0.0625; neighbours 1 Te at 1.87 Å, 1 Nb at 1.92 Å
O ×1 at 0.4385 0.2567 0.5542; neighbours 1 Te at 1.86 Å, 1 Nb at 1.96 Å
O ×1 at 0.9339 0.2568 0.0591; neighbours 1 Te at 1.87 Å, 1 Li at 1.92 Å, 1 Nb at 1.97 Å
O ×1 at 0.0616 0.7388 0.9334; neighbours 1 Te at 1.85 Å, 1 Li at 1.92 Å, 1 Nb at 2.00 Å
O ×1 at 0.5544 0.7417 0.4381; neighbours 1 Te at 1.85 Å, 1 Nb at 1.96 Å
O ×1 at 0.2518 0.0433 0.9338; neighbours 1 Te at 1.88 Å, 1 Nb at 1.95 Å, 1 Li at 2.17 Å
O ×1 at 0.7543 0.0568 0.4329; neighbours 1 Te at 1.89 Å, 1 Li at 1.92 Å, 1 Nb at 1.95 Å
O ×1 at 0.4340 0.5653 0.7485; neighbours 2 Te at 1.93 Å, 1 Li at 1.95 Å
O ×1 at 0.9328 0.5547 0.2476; neighbours 2 Te at 1.93 Å, 1 Li at 2.31 Å
O ×1 at 0.7484 0.4260 0.5467; neighbours 2 Te at 1.93 Å, 1 Li at 2.24 Å
O ×1 at 0.5494 0.9373 0.7527; neighbours 1 Te at 1.88 Å, 1 Nb at 1.95 Å, 1 Li at 2.26 Å
O ×1 at 0.5653 0.2511 0.9326; neighbours 2 Te at 1.90–1.94 Å
O ×1 at 0.9305 0.7429 0.5637; neighbours 2 Te at 1.89–1.94 Å
O ×1 at 0.9365 0.0512 0.7446; neighbours 1 Te at 1.87 Å, 1 Nb at 1.95 Å
O ×1 at 0.7478 0.5641 0.9348; neighbours 2 Te at 1.92–1.94 Å
Volume 190.9 Å³ per formula unit, formation energy -1.518 eV/atom

---

LiNbTe3O12
Space group P1 (No. 1), 17 atoms in the conventional cell
Cell: a = 4.997 Å, b = 5.263 Å, c = 7.271 Å, α = 93.81 °, β = 90.00 °, γ = 90.13 °
Li ×1 at 0.9988 0.4250 0.7863; neighbours 6 O at 1.93–2.21 Å
Nb ×1 at 0.0050 0.0048 0.0065; neighbours 6 O at 1.90–2.02 Å
Te ×1 at 0.5056 0.5091 0.0000; neighbours 6 O at 1.86–1.99 Å
Te ×1 at 0.9991 0.0033 0.4962; neighbours 6 O at 1.85–1.96 Å
Te ×1 at 0.4963 0.5084 0.4934; neighbours 6 O at 1.90–1.93 Å
O ×1 at 0.3084 0.1993 0.4267; neighbours 2 Te at 1.91–1.94 Å
O ×1 at 0.1114 0.0234 0.7391; neighbours 1 Te at 1.85 Å, 1 Nb at 2.02 Å, 1 Li at 2.19 Å
O ×1 at 0.3216 0.8181 0.0505; neighbours 1 Te at 1.88 Å, 1 Nb at 1.90 Å
O ×1 at 0.1853 0.6939 0.4288; neighbours 2 Te at 1.91 Å
O ×1 at 0.8106 0.6898 0.9304; neighbours 1 Te at 1.88 Å, 1 Li at 1.93 Å, 1 Nb at 1.97 Å
O ×1 at 0.3682 0.5132 0.7430; neighbours 2 Te at 1.92–1.99 Å, 1 Li at 1.93 Å
O ×1 at 0.6315 0.5091 0.2494; neighbours 2 Te at 1.90–1.92 Å
O ×1 at 0.1908 0.3320 0.0436; neighbours 1 Te at 1.86 Å, 1 Nb at 1.96 Å, 1 Li at 2.19 Å
O ×1 at 0.8082 0.3209 0.5612; neighbours 2 Te at 1.93–1.96 Å, 1 Li at 1.94 Å
O ×1 at 0.6952 0.2116 0.9354; neighbours 1 Te at 1.87 Å, 1 Nb at 1.98 Å, 1 Li at 2.21 Å
O ×1 at 0.8769 0.0088 0.2538; neighbours 1 Te at 1.87 Å, 1 Nb at 1.91 Å
O ×1 at 0.6871 0.8148 0.5630; neighbours 2 Te at 1.91 Å
Volume 190.8 Å³ per formula unit, formation energy -1.524 eV/atom